Relaxed crystal structures (calculated, ±1.2 kcal/mol per atom)

Gd3Ti2MnSi3
Space group P6_3/mcm (No. 193), 18 atoms in the conventional cell
Cell: a = 8.465 Å, c = 5.837 Å
Gd ×6 at 0.6883 0.0000 0.7500; neighbours 5 Si at 2.79–2.95 Å, 2 Mn at 3.02 Å, 4 Ti at 3.26 Å, 8 Gd at 3.93–4.57 Å
Ti ×4 at 0.6667 0.3333 0.0000; neighbours 2 Ti at 2.92 Å, 6 Si at 3.09 Å, 6 Gd at 3.26 Å
Mn ×2 at 0.0000 0.0000 0.5000; neighbours 2 Mn at 2.92 Å, 6 Gd at 3.02 Å
Si ×6 at 0.3590 0.0000 0.7500; neighbours 5 Gd at 2.79–2.95 Å, 4 Ti at 3.09 Å
Volume 181.1 Å³ per formula unit, formation energy -67 kcal/mol

PbVO3
Space group P4mm (No. 99), 5 atoms in the conventional cell
Cell: a = 3.790 Å, c = 4.676 Å
V ×1 at 0.5000 0.5000 0.5685; neighbours 5 O at 1.64–1.98 Å
Pb ×1 at 0.0000 0.0000 0.9984; neighbours 8 O at 2.37–2.87 Å
O ×1 at 0.5000 0.5000 0.2176; neighbours 1 V at 1.64 Å, 4 Pb at 2.87 Å
O ×2 at 0.0000 0.5000 0.6936; neighbours 2 V at 1.98 Å, 2 Pb at 2.37 Å
Volume 67.2 Å³ per formula unit, formation energy -233 kcal/mol

---

LuScCu2
Space group Fm-3m (No. 225), 16 atoms in the conventional cell
Cell: a = 6.626 Å
Lu ×4 at 0.5000 0.5000 0.0000; neighbours 8 Cu at 2.87 Å, 6 Sc at 3.31 Å
Sc ×4 at 0.0000 0.0000 0.5000; neighbours 8 Cu at 2.87 Å, 6 Lu at 3.31 Å
Cu ×8 at 0.7500 0.2500 0.7500; neighbours 4 Sc at 2.87 Å, 4 Lu at 2.87 Å
Volume 72.7 Å³ per formula unit, formation energy -22 kcal/mol

C2H10BN
Space group P2_1/c (No. 14), 56 atoms in the conventional cell
Cell: a = 6.918 Å, b = 5.730 Å, c = 12.081 Å, β = 105.05 °
B ×4 at 0.7002 0.0605 0.8388; neighbours 3 H at 1.21 Å, 1 N at 1.59 Å
H ×4 at 0.8837 0.7387 0.7315; neighbours 1 C at 1.09 Å
H ×4 at 0.0187 0.7562 0.8777; neighbours 1 C at 1.09 Å
H ×4 at 0.8843 0.4964 0.8239; neighbours 1 C at 1.09 Å
H ×4 at 0.6986 0.5104 0.9639; neighbours 1 C at 1.09 Å
H ×4 at 0.5611 0.7667 0.9793; neighbours 1 C at 1.09 Å
H ×4 at 0.8265 0.7691 0.0250; neighbours 1 C at 1.09 Å
H ×4 at 0.5845 0.7196 0.7892; neighbours 1 N at 1.02 Å
H ×4 at 0.5468 0.1233 0.8617; neighbours 1 B at 1.22 Å
H ×4 at 0.8464 0.1345 0.9086; neighbours 1 B at 1.21 Å
H ×4 at 0.7027 0.1127 0.7414; neighbours 1 B at 1.22 Å
C ×4 at 0.8855 0.6860 0.8181; neighbours 3 H at 1.09 Å, 1 N at 1.48 Å
C ×4 at 0.6972 0.7005 0.9617; neighbours 3 H at 1.09 Å, 1 N at 1.48 Å
N ×4 at 0.7077 0.7834 0.8477; neighbours 1 H at 1.02 Å, 2 C at 1.48 Å, 1 B at 1.59 Å
Volume 115.6 Å³ per formula unit, formation energy -62 kcal/mol

Mg4Te3Se
Space group P-4m2 (No. 115), 8 atoms in the conventional cell
Cell: a = 4.448 Å, c = 12.522 Å
Mg ×2 at 0.0000 0.5000 0.1081; neighbours 2 Se at 2.60 Å, 2 Te at 2.76 Å
Mg ×2 at 0.0000 0.5000 0.6311; neighbours 4 Te at 2.76 Å
Te ×2 at 0.0000 0.0000 0.7617; neighbours 4 Mg at 2.76 Å
Te ×1 at 0.5000 0.5000 0.5000; neighbours 4 Mg at 2.76 Å
Se ×1 at 0.5000 0.5000 0.0000; neighbours 4 Mg at 2.60 Å
Volume 247.8 Å³ per formula unit, formation energy -216 kcal/mol